# Relaxed crystal structures (calculated, ±0.7 kcal/mol per atom)

CoCrO4
Space group Cmcm (No. 63), 24 atoms in the conventional cell
Cell: a = 5.492 Å, b = 8.280 Å, c = 6.216 Å
Cr ×4 at 0.0000 0.1392 0.7500
Co ×4 at 0.0000 0.5000 0.0000
O ×8 at 0.0000 0.2528 0.5387
O ×8 at 0.2552 0.9774 0.2500
Volume 70.7 Å³ per formula unit, formation energy -217 kcal/mol

Na5Al3TiSi3S3O24
Space group P1 (No. 1), 117 atoms in the conventional cell
Cell: a = 8.572 Å, b = 8.589 Å, c = 21.416 Å, α = 89.45 °, β = 88.59 °, γ = 60.10 °
Na: neighbours 6 to 10 O at 2.22–3.05 Å
Ti: neighbours 6 O at 1.80–2.24 Å
Al: neighbours 5 to 6 O at 1.73–2.13 Å
Si: neighbours 4 O at 1.58–1.69 Å
S: neighbours 4 O at 1.43–1.50 Å
O: neighbours 0 to 1 S at 1.43–1.50 Å, 0 to 1 Al at 1.73–2.13 Å, 0 to 3 Na at 2.22–3.05 Å, 0 to 1 Si at 1.58–1.69 Å, 0 to 1 Ti at 1.80–2.24 Å
Volume 455.5 Å³ per formula unit, formation energy -2301 kcal/mol

NaMn2O4
Space group P-1 (No. 2), 7 atoms in the conventional cell
Cell: a = 2.944 Å, b = 5.010 Å, c = 5.741 Å, α = 106.67 °, β = 91.14 °, γ = 93.32 °
Na ×1 at 0.5000 0.0000 0.5000
Mn ×1 at 0.0000 0.0000 0.0000
Mn ×1 at 0.5000 0.5000 0.0000
O ×2 at 0.4758 0.7824 0.8238
O ×2 at 0.0348 0.2486 0.8082
Volume 80.9 Å³ per formula unit, formation energy -321 kcal/mol